# Relaxed crystal structure (calculated, machine-learned potential, ±0.03 eV/atom)

Li4Co2NiMnO8
Space group P2/m (No. 10), 16 atoms in the conventional cell
Cell: a = 4.984 Å, b = 2.833 Å, c = 9.492 Å, β = 100.46 °
Li ×2 at 0.2419 0.0000 0.2654
Li ×1 at 0.0000 0.5000 0.0000
Li ×1 at 0.5000 0.5000 0.5000
Mn ×1 at 0.5000 0.0000 0.0000
Co ×2 at 0.7445 0.5000 0.2490
Ni ×1 at 0.0000 0.0000 0.5000
O ×2 at 0.3911 0.5000 0.1130
O ×2 at 0.1579 0.0000 0.8747
O ×2 at 0.9084 0.5000 0.6351
O ×2 at 0.6321 0.0000 0.3589
Volume 131.8 Å³ per formula unit, formation energy -1.818 eV/atom